## Relaxed crystal structures (calculated, ±0.05 eV per atom)

### Li2CoTiO4
Space group C2 (No. 5), 16 atoms in the conventional cell
Cell: a = 5.723 Å, b = 5.732 Å, c = 5.170 Å, β = 123.49 °
Li ×2; neighbours 6 O at 2.01–2.40 Å
Li ×2; neighbours 6 O at 2.02–2.16 Å
Ti ×2; neighbours 6 O at 1.89–2.16 Å
Co ×2; neighbours 6 O at 2.03–2.15 Å
O ×4; neighbours 1 Ti at 1.93 Å, 3 Li at 2.02–2.40 Å, 2 Co at 2.03–2.05 Å
O ×4; neighbours 2 Ti at 1.89–2.16 Å, 3 Li at 2.01–2.16 Å, 1 Co at 2.15 Å
Volume 70.7 Å³ per formula unit, formation energy -19.49 eV per formula unit

### Hf3Pb
Space group P6_3/mmc (No. 194), 8 atoms in the conventional cell
Cell: a = 6.260 Å, c = 5.113 Å
Hf ×6; neighbours 8 Hf at 3.10–3.16 Å, 4 Pb at 3.13 Å
Pb ×2; neighbours 12 Hf at 3.13 Å
Volume 86.8 Å³ per formula unit, formation energy -0.49 eV per formula unit
Same arrangement of atoms: Mg3Sc, MgIn3, Pm3Y, LiHo3

### Eu2CdGe
Space group Fm-3m (No. 225), 16 atoms in the conventional cell
Cell: a = 7.629 Å
Eu ×8; neighbours 4 Ge at 3.30 Å, 4 Cd at 3.30 Å, 6 Eu at 3.81 Å
Cd ×4; neighbours 8 Eu at 3.30 Å
Ge ×4; neighbours 8 Eu at 3.30 Å
Volume 111.0 Å³ per formula unit, formation energy -2.08 eV per formula unit
Same arrangement of atoms: Th2SbTe, Ca2PdCu, LiCa2Rh, Ca2HgTl

### Co5MnB2O10
Space group Pmc2_1 (No. 26), 36 atoms in the conventional cell
Cell: a = 2.951 Å, b = 9.242 Å, c = 12.218 Å
Mn ×2; neighbours 6 O at 1.94–2.12 Å
Co ×2; neighbours 6 O at 1.96–2.14 Å
Co ×2; neighbours 6 O at 1.96–2.15 Å
Co ×2; neighbours 6 O at 2.01–2.12 Å
Co ×2; neighbours 6 O at 2.04–2.11 Å
Co ×2; neighbours 6 O at 1.91–2.02 Å
B ×2; neighbours 3 O at 1.36–1.39 Å
B ×2; neighbours 3 O at 1.37 Å
O ×2; neighbours 5 Co at 1.96–2.11 Å
O ×2; neighbours 2 Mn at 1.98 Å, 3 Co at 2.11–2.14 Å
O ×2; neighbours 4 Co at 1.91–2.01 Å
O ×2; neighbours 2 Mn at 1.94 Å, 2 Co at 1.96–2.06 Å
O ×2; neighbours 1 B at 1.39 Å, 3 Co at 2.01–2.15 Å
O ×2; neighbours 1 B at 1.37 Å, 2 Co at 2.08 Å, 1 Mn at 2.12 Å
O ×2; neighbours 1 B at 1.36 Å, 3 Co at 2.04–2.10 Å
O ×2; neighbours 1 B at 1.38 Å, 3 Co at 2.05–2.13 Å
O ×2; neighbours 1 B at 1.39 Å, 3 Co at 2.02–2.12 Å
O ×2; neighbours 1 B at 1.37 Å, 2 Co at 2.09 Å, 1 Mn at 2.11 Å
Volume 166.6 Å³ per formula unit, formation energy -32.38 eV per formula unit